Relaxed crystal structure (calculated, machine-learned potential, ±5 kJ/mol per atom)

### NbRu2In
Space group Fm-3m (No. 225), 16 atoms in the conventional cell
Cell: a = 6.300 Å
Nb ×4 at 0.0000 0.0000 0.5000
In ×4 at 0.5000 0.0000 0.5000
Ru ×8 at 0.7500 0.2500 0.2500
Volume 62.5 Å³ per formula unit, formation energy -147 kJ/mol
Same arrangement of atoms: ZrAu2Al, MnFe2P, FeCo2Ga, Er2RhPd


Relaxed crystal structures (±3 kJ/mol per atom)

### InNbS2
Space group P-6m2 (No. 187), 4 atoms in the conventional cell
Cell: a = 3.335 Å, c = 8.049 Å
Nb ×1 at 0.0000 0.0000 0.5000; neighbours 6 S at 2.48 Å
In ×1 at 0.0000 0.0000 0.0000; neighbours 6 S at 3.13 Å
S ×2 at 0.3333 0.6667 0.6940; neighbours 3 Nb at 2.48 Å, 3 In at 3.13 Å
Volume 77.5 Å³ per formula unit, formation energy −388 kJ/mol

### InNbSe2
Space group P-6m2 (No. 187), 4 atoms in the conventional cell
Cell: a = 3.398 Å, c = 9.183 Å
Nb ×1 at 0.6667 0.3333 0.0000; neighbours 6 Se at 2.58 Å
In ×1 at 0.3333 0.6667 0.5000; neighbours 2 Se at 2.92 Å
Se ×2 at 0.3333 0.6667 0.1819; neighbours 3 Nb at 2.58 Å, 1 In at 2.92 Å
Volume 91.8 Å³ per formula unit, formation energy −309 kJ/mol
Same arrangement of atoms: InTaSe2, InTaS2

### InNbSe2
Space group P-6m2 (No. 187), 4 atoms in the conventional cell
Cell: a = 3.466 Å, c = 8.330 Å
Nb ×1 at 0.6667 0.3333 0.0000; neighbours 6 Se at 2.60 Å
In ×1 at 0.6667 0.3333 0.5000; neighbours 6 Se at 3.21 Å
Se ×2 at 0.0000 0.0000 0.1993; neighbours 3 Nb at 2.60 Å, 3 In at 3.21 Å
Volume 86.7 Å³ per formula unit, formation energy −315 kJ/mol